## Relaxed crystal structure (computed, ±0.04 eV per atom)

Rb2U2O7
Space group P-1 (No. 2), 22 atoms in the conventional cell
Cell: a = 6.904 Å, b = 7.346 Å, c = 7.970 Å, α = 74.26 °, β = 89.93 °, γ = 80.87 °
Rb ×2 at 0.7597 0.4901 0.3743; neighbours 7 O at 2.76–3.34 Å
Rb ×2 at 0.7386 0.4849 0.8847; neighbours 8 O at 2.73–3.52 Å
U ×2 at 0.9671 0.9948 0.7520; neighbours 7 O at 1.84–2.62 Å
U ×1 at 0.5000 0.0000 0.0000; neighbours 6 O at 1.87–2.20 Å
U ×1 at 0.5000 0.0000 0.5000; neighbours 6 O at 1.87–2.21 Å
O ×2 at 0.9332 0.2590 0.6875; neighbours 1 U at 1.84 Å, 3 Rb at 2.76–2.98 Å
O ×2 at 0.8117 0.0152 0.4469; neighbours 3 U at 2.21–2.62 Å, 1 Rb at 3.34 Å
O ×2 at 0.9941 0.2694 0.1821; neighbours 1 U at 1.84 Å, 3 Rb at 2.73–2.89 Å
O ×2 at 0.8103 0.0199 0.0431; neighbours 3 U at 2.20–2.60 Å, 1 Rb at 3.26 Å
O ×2 at 0.4409 0.2677 0.9231; neighbours 1 U at 1.87 Å, 3 Rb at 2.76–2.82 Å
O ×2 at 0.6305 0.9895 0.7528; neighbours 3 U at 2.18–2.33 Å, 1 Rb at 3.52 Å
O ×2 at 0.4478 0.2682 0.4406; neighbours 1 U at 1.87 Å, 3 Rb at 2.83–2.90 Å
Volume 191.9 Å³ per formula unit, formation energy -33.79 eV per formula unit